## Mixtures of solids and their lowest-energy products at 0 K (calculated)

HBr + HgBr2: no products of lower energy found
3 WTe2 + 10 Tl ⟶ 3 W + 2 Tl5Te3   -64 ± 17 kcal/mol
RbCl + 2 TbCl3 ⟶ RbTb2Cl7   -10 ± 1.7 kcal/mol
SrI2 + NaI: no products of lower energy found
ScF3 + Ce ⟶ Sc + CeF3   -14 ± 2 kcal/mol
YbF3 + TlF: no products of lower energy found
FeBr3 + Dy ⟶ Fe + DyBr3   -128 ± 2 kcal/mol
PmI3 + Ni: no products of lower energy found

* * *

BiBr3 + Pr → Bi + PrBr3   -587 ± 10 kJ/mol
Tb2S3 + 2 Pr → Tb + 2 PrS + TbS   -200 ± 20 kJ/mol
Sm2S3 + Pt: no products of lower energy found
YN + Cr: no products of lower energy found
2 InBr3 + 3 Zn → 2 In + 3 ZnBr2   -199 ± 20 kJ/mol
AsCl3 + Ho → As + HoCl3   -642 ± 10 kJ/mol
HgTe + Na2Te: no products of lower energy found
CrI3 + SrI2: no products of lower energy found

* * *

MnF2 + Rh: no products of lower energy found

K2Te + Zr: no products of lower energy found

4 NbF5 + 5 Fe -> 5 FeF2 + 2 Nb2F5
Formation energies (kJ/mol): NbF5 -1830; Fe 0; FeF2 -714; Nb2F5 -1924.
ΔE = 5×(-714) + 2×(-1924) − 4×(-1830) − 5×(0) = -98 ± 60 kJ/mol

* * *

Li2Se + Na2Se → 2 NaLiSe
Formation energies (eV): Li2Se -4.36; Na2Se -3.80; NaLiSe -4.12.
ΔE = 2×(-4.12) − 1×(-4.36) − 1×(-3.80) = -0.08 ± 0.18 eV

Sb2O3 + 2 PbO2 → Pb2Sb2O7
Formation energies (eV): Sb2O3 -7.408; PbO2 -2.815; Pb2Sb2O7 -16.590.
ΔE = 1×(-16.590) − 1×(-7.408) − 2×(-2.815) ≈ -3.55 ± 0.18 eV

2 Bi2Se3 + 3 Mo → 4 Bi + 3 MoSe2
Formation energies (eV): Bi2Se3 -1.53; Mo 0.00; Bi 0.00; MoSe2 -2.29.
ΔE = 4×(0.00) + 3×(-2.29) − 2×(-1.53) − 3×(0.00) = -3.81 ± 0.5 eV

Hg2F2 + HoF3: no products of lower energy found

US3 + 3 Ca → U + 3 CaS
Formation energies (eV): US3 -5.691; Ca 0.000; U 0.000; CaS -4.925.
ΔE = 1×(0.000) + 3×(-4.925) − 1×(-5.691) − 3×(0.000) ≈ -9.08 ± 0.6 eV

3 Np2S5 + 5 ZrS2 → 2 Np3S5 + 5 ZrS3
Formation energies (eV): Np2S5 -10.917; ZrS2 -5.228; Np3S5 -15.957; ZrS3 -5.691.
ΔE = 2×(-15.957) + 5×(-5.691) − 3×(-10.917) − 5×(-5.228) ≈ -1.48 ± 0.8 eV

CaSe + Hg: no products of lower energy found

5 Tl2Te3 + 5 Cs2Te → 4 Cs2Te3 + 2 CsTe + 2 Tl5Te3
Formation energies (eV): Tl2Te3 -0.8418; Cs2Te -3.6748; Cs2Te3 -4.5263; CsTe -2.1766; Tl5Te3 -2.0856.
ΔE = 4×(-4.5263) + 2×(-2.1766) + 2×(-2.0856) − 5×(-0.8418) − 5×(-3.6748) ≈ -4.05 ± 1.2 eV